Crystal structures (computed, machine-learned potential, ±0.05 eV per atom)

LuCd
Space group Pm-3m (No. 221), 2 atoms in the conventional cell
Cell: a = 3.629 Å
Lu ×1 at 0.5000 0.5000 0.5000
Cd ×1 at 0.0000 0.0000 0.0000
Volume 47.8 Å³ per formula unit, formation energy −0.65 eV per formula unit

Li2CuMn3O8
Space group Cm (No. 8), 28 atoms in the conventional cell
Cell: a = 9.773 Å, b = 5.784 Å, c = 5.839 Å, β = 125.77 °
Li ×2 at 0.1202 0.0000 0.3562
Li ×2 at 0.9980 0.5000 0.4956
Mn ×4 at 0.7524 0.2530 0.0035
Mn ×2 at 0.9996 0.5000 0.0027
Cu ×2 at 0.3859 0.5000 0.6607
O ×2 at 0.2578 0.0000 0.7858
O ×4 at 0.9850 0.2731 0.2159
O ×2 at 0.7474 0.5000 0.2039
O ×4 at 0.5117 0.7795 0.7755
O ×2 at 0.7503 0.0000 0.7886
O ×2 at 0.2444 0.5000 0.2169
Volume 133.9 Å³ per formula unit, formation energy −25.59 eV per formula unit

SbAsO4
Space group P2_1/m (No. 11), 12 atoms in the conventional cell
Cell: a = 4.763 Å, b = 6.950 Å, c = 5.313 Å, β = 94.39 °
Sb ×2 at 0.6999 0.7500 0.1757
As ×2 at 0.2160 0.7500 0.6086
O ×4 at 0.3183 0.5605 0.7827
O ×2 at 0.3212 0.7500 0.3094
O ×2 at 0.8613 0.7500 0.5408
Volume 87.7 Å³ per formula unit, formation energy −8.88 eV per formula unit

MgTb2Nb2O8
Space group P1 (No. 1), 13 atoms in the conventional cell
Cell: a = 5.594 Å, b = 6.087 Å, c = 6.250 Å, α = 115.55 °, β = 108.62 °, γ = 94.53 °
Tb ×1 at 0.0764 0.0955 0.0716
Tb ×1 at 0.4510 0.1551 0.6911
Mg ×1 at 0.5031 0.6633 0.7112
Nb ×1 at 0.9246 0.5535 0.5147
Nb ×1 at 0.5654 0.6854 0.2174
O ×1 at 0.7200 0.4067 0.6195
O ×1 at 0.2060 0.3626 0.4956
O ×1 at 0.3201 0.9075 0.2698
O ×1 at 0.7889 0.3783 0.1260
O ×1 at 0.2257 0.8533 0.7352
O ×1 at 0.7300 0.8334 0.0781
O ×1 at 0.2912 0.3854 0.0060
O ×1 at 0.7133 0.8555 0.6202
Volume 176.0 Å³ per formula unit, formation energy −39.97 eV per formula unit

Sc5Ga3
Space group P6_3/mcm (No. 193), 16 atoms in the conventional cell
Cell: a = 8.073 Å, c = 5.910 Å
Sc ×4 at 0.3333 0.6667 0.0000
Sc ×6 at 0.2409 0.0000 0.2500
Ga ×6 at 0.5996 0.0000 0.2500
Volume 166.8 Å³ per formula unit, formation energy −4.57 eV per formula unit

BaAl3H2P2O14
Space group Cm (No. 8), 44 atoms in the conventional cell
Cell: a = 12.737 Å, b = 6.420 Å, c = 7.425 Å, β = 121.99 °
Ba ×2 at 0.0063 0.0000 0.0032
Al ×2 at 0.4960 0.5000 0.4946
Al ×4 at 0.2478 0.2555 0.4944
P ×2 at 0.2220 0.5000 0.1189
P ×2 at 0.2698 0.0000 0.8545
H ×2 at 0.1770 0.5000 0.6555
H ×2 at 0.3241 0.0000 0.3607
O ×2 at 0.1531 0.5000 0.8841
O ×2 at 0.3532 0.0000 0.1099
O ×2 at 0.3660 0.5000 0.2190
O ×2 at 0.1328 0.0000 0.7783
O ×4 at 0.1923 0.6932 0.2124
O ×4 at 0.3097 0.1960 0.7935
O ×2 at 0.1863 0.5000 0.5323
O ×2 at 0.3114 0.0000 0.4780
O ×4 at 0.0950 0.1184 0.4090
O ×4 at 0.4051 0.6185 0.5961
Volume 257.5 Å³ per formula unit, formation energy −52.17 eV per formula unit

Mg6CoZn
Space group Amm2 (No. 38), 16 atoms in the conventional cell
Cell: a = 4.552 Å, b = 7.066 Å, c = 9.422 Å
Mg ×4 at 0.0000 0.2885 0.1351
Mg ×2 at 0.0000 0.5000 0.8771
Mg ×4 at 0.5000 0.2223 0.8639
Mg ×2 at 0.5000 0.5000 0.6266
Zn ×2 at 0.0000 0.5000 0.4088
Co ×2 at 0.5000 0.5000 0.0883
Volume 151.5 Å³ per formula unit, formation energy 0.62 eV per formula unit

LuPt2Si2
Space group C2/m (No. 12), 10 atoms in the conventional cell
Cell: a = 5.503 Å, b = 6.605 Å, c = 5.244 Å, β = 118.57 °
Lu ×2 at 0.5000 0.5000 0.0000
Si ×4 at 0.8999 0.5000 0.7426
Pt ×4 at 0.0000 0.2192 0.5000
Volume 83.7 Å³ per formula unit, formation energy −4.88 eV per formula unit